## GBO3 (Pnma), G = La, Ce, Pr and Nd (calculated, machine-learned potential, ±0.03 eV per atom)

- LaBO3: a 5.831 Å, b 5.080 Å, c 8.233 Å, formation energy from the elements -17.17 eV per formula unit
- CeBO3: a 5.745 Å, b 5.049 Å, c 8.161 Å, formation energy from the elements -17.11 eV per formula unit
- PrBO3: a 5.708 Å, b 5.029 Å, c 8.103 Å, formation energy from the elements -16.99 eV per formula unit
- NdBO3: a 5.677 Å, b 5.012 Å, c 8.048 Å, formation energy from the elements -16.99 eV per formula unit

---

## Bond lengths by coordination number

| bond | neighbours | average length, median (Å) | average length, middle 80% (Å) | crystals | example |
| --- | --- | --- | --- | --- | --- |
| B–O | 4 | 1.47 | 1.46–1.49 | 1055 | Ba3BP3O12 |
| Al–O | 4 | 1.75 | 1.73–1.80 | 1216 | Ba5Y2Al2ZrO13 |
| Ga–O | 4 | 1.85 | 1.82–1.88 | 533 | Y3Sc2Ga3O12 |
| In–O | 4 | 2.07 | 2.03–2.88 | 39 | InFe29O40 |
| Tl–O | 4 | 2.49 | 2.17–2.87 | 117 | Tl7Ba8Ca8Cu12O39 |

---

## Lowest-energy products of mixtures of solids, 0 K

B2O3 + Fe: no products of lower energy found
2 TaF5 + 5 Mg = 2 Ta + 5 MgF2   -18.55 ± 0.3 eV
HfF4 + YF3: no products of lower energy found

---

B2O3 + Ce2O3 -> 2 CeBO3   -2.04 ± 0.17 eV
EuS + Cd: no products of lower energy found

---

B2O3 + Al2O3 -> 2 AlBO3   -30 ± 16 kJ/mol
In2S3 + 6 Na -> 2 In + 3 Na2S   -757 ± 40 kJ/mol
HoN + Zn3N2: no products of lower energy found
3 Pr2O3 + Tc2O7 -> 6 PrO2 + 2 TcO2   -165 ± 40 kJ/mol
MnCl2 + ErCl3: no products of lower energy found
Sb2Te3 + 6 Tl -> 2 Sb + 3 Tl2Te   -163 ± 40 kJ/mol
MnO2 + Hf -> Mn + HfO2   -592 ± 8 kJ/mol
Sr3N2 + PrN: no products of lower energy found
SnCl4 + NaCl: no products of lower energy found
HfO2 + Ir: no products of lower energy found

---

## Solid-state reactions, energies at 0 K

B2O3 + ZrO2 = ZrB2O5   -0.27 ± 0.13 eV
2 KI + CeI3 = K2CeI5   -0.14 ± 0.06 eV
PtF4 + PrF3 = PrPtF7   -0.52 ± 0.07 eV